Relaxed crystal structures (computed, machine-learned potential, ±0.7 kcal/mol per atom)

### Cs2CuTaBr6
Space group Fm-3m (No. 225), 40 atoms in the conventional cell
Cell: a = 10.615 Å
Cs ×8; neighbours 12 Br at 3.75 Å
Ta ×4; neighbours 6 Br at 2.63 Å
Cu ×4; neighbours 6 Br at 2.68 Å
Br ×24; neighbours 1 Ta at 2.63 Å, 1 Cu at 2.68 Å, 4 Cs at 3.75 Å
Volume 299.0 Å³ per formula unit, formation energy -289 kcal/mol

### LiMnP2O7
Space group P1 (No. 1), 88 atoms in the conventional cell
Cell: a = 9.496 Å, b = 9.615 Å, c = 10.847 Å, α = 99.16 °, β = 90.39 °, γ = 90.06 °
Li: neighbours 4 to 5 O at 1.76–2.33 Å
Mn: neighbours 6 O at 1.84–2.69 Å
P: neighbours 4 O at 1.45–1.61 Å
O: neighbours 1 to 2 P at 1.45–1.61 Å, 0 to 2 Li at 1.76–2.33 Å, 0 to 2 Mn at 1.84–2.69 Å
Volume 122.2 Å³ per formula unit, formation energy -609 kcal/mol


Relaxed crystal structures (±0.05 eV per atom)

AlMoP2O9
Space group P4/ncc (No. 130), 52 atoms in the conventional cell, origin choice 2
Cell: a = 8.744 Å, c = 8.648 Å
Al ×4 at 0.7500 0.2500 0.0000
Mo ×4 at 0.2500 0.2500 0.8359
P ×8 at 0.4348 0.5652 0.7500
O ×16 at 0.3426 0.6126 0.6094
O ×4 at 0.2500 0.2500 0.0283
O ×16 at 0.5847 0.8937 0.7191
Volume 165.3 Å³ per formula unit, formation energy -33.85 eV per formula unit
Same arrangement of atoms: VSiP2O9

---

ErAgSn
Space group C2/m (No. 12), 12 atoms in the conventional cell
Cell: a = 9.603 Å, b = 3.895 Å, c = 7.555 Å, β = 90.83 °
Er ×4 at 0.0636 0.0000 0.7293
Ag ×4 at 0.3530 0.0000 0.5605
Sn ×4 at 0.1464 0.5000 0.0569
Volume 70.6 Å³ per formula unit, formation energy -1.13 eV per formula unit

---

Pd5Ga3
Space group Pbam (No. 55), 16 atoms in the conventional cell
Cell: a = 5.422 Å, b = 10.500 Å, c = 3.998 Å
Ga ×2 at 0.5000 0.5000 0.5000
Ga ×4 at 0.1542 0.3543 0.0000
Pd ×2 at 0.0000 0.5000 0.5000
Pd ×4 at 0.4050 0.2672 0.5000
Pd ×4 at 0.1890 0.1048 0.0000
Volume 113.8 Å³ per formula unit, formation energy -5.90 eV per formula unit

---

YbZn2Ge2
Space group I4/mmm (No. 139), 10 atoms in the conventional cell
Cell: a = 4.190 Å, c = 10.769 Å
Yb ×2 at 0.0000 0.0000 0.0000
Zn ×4 at 0.0000 0.5000 0.2500
Ge ×4 at 0.0000 0.0000 0.3845
Volume 94.5 Å³ per formula unit, formation energy -1.84 eV per formula unit
Same arrangement of atoms: NpCu2Ge2, HfNi2Si2, ThAu2Ge2, SrCd2Ga2

---

KGdMo2O8
Space group P-1 (No. 2), 24 atoms in the conventional cell
Cell: a = 5.260 Å, b = 6.870 Å, c = 10.610 Å, α = 93.96 °, β = 103.27 °, γ = 112.48 °
K ×2 at 0.1888 0.3051 0.5563
Gd ×2 at 0.3075 0.1859 0.9386
Mo ×2 at 0.9551 0.5717 0.8286
Mo ×2 at 0.5723 0.9385 0.7154
O ×2 at 0.7572 0.5884 0.6804
O ×2 at 0.2736 0.8145 0.9138
O ×2 at 0.7157 0.5155 0.9333
O ×2 at 0.0536 0.3574 0.8046
O ×2 at 0.4286 0.1291 0.7476
O ×2 at 0.8241 0.9394 0.8706
O ×2 at 0.2836 0.6941 0.6544
O ×2 at 0.7453 0.9983 0.5948
Volume 169.8 Å³ per formula unit, formation energy -30.65 eV per formula unit

---

FeNb3Se10
Space group Pm (No. 6), 14 atoms in the conventional cell
Cell: a = 9.203 Å, b = 3.483 Å, c = 10.086 Å, β = 113.01 °
Nb ×1 at 0.2772 0.0000 0.3705
Nb ×1 at 0.7219 0.5000 0.6379
Nb ×1 at 0.4564 0.5000 0.0848
Fe ×1 at 0.5457 0.0000 0.8994
Se ×1 at 0.0452 0.5000 0.2478
Se ×1 at 0.9557 0.0000 0.7580
Se ×1 at 0.4904 0.5000 0.3685
Se ×1 at 0.5120 0.0000 0.6445
Se ×1 at 0.1583 0.5000 0.4990
Se ×1 at 0.8365 0.0000 0.5066
Se ×1 at 0.2419 0.0000 0.0898
Se ×1 at 0.7387 0.5000 0.9106
Se ×1 at 0.6746 0.0000 0.1578
Se ×1 at 0.3454 0.5000 0.8246
Volume 297.6 Å³ per formula unit, formation energy -10.12 eV per formula unit

---

CeAu2Hg
Space group Fm-3m (No. 225), 16 atoms in the conventional cell
Cell: a = 7.030 Å
Ce ×4 at 0.5000 0.5000 0.5000
Hg ×4 at 0.5000 0.0000 0.5000
Au ×8 at 0.7500 0.2500 0.2500
Volume 86.9 Å³ per formula unit, formation energy -2.41 eV per formula unit
Same arrangement of atoms: Li2DyIn

---

CuP4Se3I
Space group Cmce (No. 64), 72 atoms in the conventional cell
Cell: a = 7.737 Å, b = 22.507 Å, c = 10.446 Å
Cu ×8 at 0.1888 0.0000 0.0000
P ×8 at 0.5000 0.7798 0.9744
P ×8 at 0.5000 0.8845 0.2205
P ×16 at 0.3570 0.9193 0.0480
Se ×16 at 0.2777 0.8412 0.9299
Se ×8 at 0.5000 0.7855 0.1896
I ×8 at 0.5000 0.5355 0.1924
Volume 227.4 Å³ per formula unit, formation energy -1.27 eV per formula unit